Relaxed crystal structures (calculated, from a machine-learned potential, ±0.03 eV/atom)

PNCl2
Space group P2_1 (No. 4), 32 atoms in the conventional cell
Cell: a = 5.864 Å, b = 10.964 Å, c = 10.945 Å, β = 90.39 °
P ×2 at 0.6881 0.1763 0.7458
P ×2 at 0.6911 0.8238 0.7531
P ×2 at 0.8127 0.0039 0.9259
P ×2 at 0.1914 0.4961 0.4265
N ×2 at 0.3448 0.6061 0.1302
N ×2 at 0.3461 0.3938 0.3699
N ×2 at 0.8428 0.1206 0.6430
N ×2 at 0.1487 0.3809 0.1441
Cl ×2 at 0.6818 0.9675 0.0897
Cl ×2 at 0.8768 0.5681 0.0348
Cl ×2 at 0.8800 0.4335 0.4632
Cl ×2 at 0.3822 0.7842 0.8170
Cl ×2 at 0.1702 0.1608 0.2822
Cl ×2 at 0.3753 0.2124 0.6835
Cl ×2 at 0.8190 0.3407 0.7810
Cl ×2 at 0.3251 0.5307 0.5909
Volume 88.0 Å³ per formula unit, formation energy -0.671 eV/atom

P3N4Cl5
Space group P-1 (No. 2), 24 atoms in the conventional cell
Cell: a = 5.994 Å, b = 8.453 Å, c = 10.303 Å, α = 75.98 °, β = 78.50 °, γ = 86.13 °
P ×2 at 0.1888 0.3381 0.2803
P ×2 at 0.2235 0.0075 0.2946
P ×2 at 0.4607 0.2236 0.0715
N ×2 at 0.1314 0.1566 0.3589
N ×2 at 0.3808 0.0448 0.1481
N ×2 at 0.3651 0.3691 0.1407
N ×2 at 0.3935 0.2667 0.9131
Cl ×2 at 0.9002 0.4615 0.2530
Cl ×2 at 0.2972 0.4512 0.4044
Cl ×2 at 0.3875 0.8529 0.4242
Cl ×2 at 0.9635 0.8771 0.2898
Cl ×2 at 0.7992 0.2287 0.0240
Volume 248.1 Å³ per formula unit, formation energy -0.261 eV/atom

PNCl2
Space group Pnma (No. 62), 48 atoms in the conventional cell
Cell: a = 13.731 Å, b = 12.778 Å, c = 6.039 Å
P ×8 at 0.0948 0.3576 0.9445
P ×4 at 0.0625 0.7500 0.8871
N ×8 at 0.9917 0.3562 0.0599
N ×4 at 0.8506 0.7500 0.0898
Cl ×4 at 0.6910 0.7500 0.4584
Cl ×4 at 0.6035 0.7500 0.9288
Cl ×8 at 0.4157 0.9290 0.1515
Cl ×8 at 0.3171 0.9529 0.6106
Volume 88.3 Å³ per formula unit, formation energy -0.666 eV/atom